MoW3Te2S6 polymorphs (calculated, from a machine-learned potential, ±7 meV/atom)

A) P3m1, 317.0 Å³ per formula unit, relative energy 37 meV/atom; a = 3.233 Å, c = 35.014 Å
   Te: 3 W at 2.68 Å, 6 Te at 3.23 Å
   Mo: 6 S at 2.42 Å
   W: 0 to 6 S at 2.42 Å, 0 to 6 Te at 2.68 Å, 0 to 6 W at 3.23 Å
   S: 0 to 3 W at 2.42 Å, 0 to 3 Mo at 2.42 Å
B) P3m1, 316.4 Å³ per formula unit, relative energy 0 meV/atom; a = 3.229 Å, c = 35.037 Å
   Te: 3 Mo at 2.67 Å, 6 Te at 3.23 Å
   Mo: 6 Te at 2.67 Å, 6 Mo at 3.23 Å
   W: 6 S at 2.42 Å
   S: 3 W at 2.42 Å
C) P3m1, 306.2 Å³ per formula unit, relative energy 2 meV/atom; a = 3.229 Å, c = 33.906 Å
   Te: 3 Mo at 2.67 Å, 6 Te at 3.23 Å
   Mo: 6 Te at 2.67 Å, 6 Mo at 3.23 Å
   W: 6 S at 2.42 Å
   S: 3 W at 2.42 Å
D) P3m1, 306.2 Å³ per formula unit, relative energy 40 meV/atom; a = 3.234 Å, c = 33.806 Å
   Te: 3 W at 2.68 Å, 6 Te at 3.23 Å
   Mo: 6 S at 2.42 Å
   W: 0 to 6 S at 2.42 Å, 0 to 6 Te at 2.68 Å, 0 to 6 W at 3.23 Å
   S: 0 to 3 W at 2.42 Å, 0 to 3 Mo at 2.42 Å
E) P3m1, 306.8 Å³ per formula unit, relative energy 41 meV/atom; a = 3.233 Å, c = 33.889 Å
   Te: 3 W at 2.68 Å, 6 Te at 3.23 Å
   Mo: 6 S at 2.42 Å
   W: 0 to 6 S at 2.42 Å, 0 to 6 Te at 2.68 Å, 0 to 6 W at 3.23 Å
   S: 0 to 3 W at 2.42 Å, 0 to 3 Mo at 2.42 Å
F) P3m1, 316.0 Å³ per formula unit, relative energy 37 meV/atom; a = 3.234 Å, c = 34.888 Å
   Te: 3 W at 2.68 Å, 6 Te at 3.23 Å
   Mo: 6 S at 2.42 Å
   W: 0 to 6 S at 2.42 Å, 0 to 6 Te at 2.68 Å, 0 to 6 W at 3.23 Å
   S: 0 to 3 Mo at 2.42 Å, 0 to 3 W at 2.42 Å

* * *

Crystal structure (±0.03 eV per atom)

### LiVW2TeO12
Space group P1 (No. 1), 17 atoms in the conventional cell
Cell: a = 4.999 Å, b = 5.239 Å, c = 7.364 Å, α = 86.57 °, β = 89.45 °, γ = 89.25 °
Li ×1 at 0.0016 0.4491 0.2208; neighbours 6 O at 1.93–2.36 Å
V ×1 at 0.0285 0.0058 0.0432; neighbours 6 O at 1.66–2.14 Å
Te ×1 at 0.4933 0.5082 0.4918; neighbours 6 O at 1.87–1.93 Å
W ×1 at 0.5230 0.5324 0.9773; neighbours 6 O at 1.74–2.16 Å
W ×1 at 0.0018 0.0013 0.5356; neighbours 6 O at 1.72–2.16 Å
O ×1 at 0.6918 0.2061 0.5569; neighbours 1 W at 1.88 Å, 1 Te at 1.90 Å
O ×1 at 0.8963 0.0097 0.2514; neighbours 1 V at 1.66 Å, 1 W at 2.16 Å, 1 Li at 2.36 Å
O ×1 at 0.6990 0.8169 0.9476; neighbours 1 W at 1.74 Å, 1 V at 2.08 Å
O ×1 at 0.7984 0.7044 0.5563; neighbours 1 W at 1.87 Å, 1 Te at 1.93 Å
O ×1 at 0.1907 0.6912 0.0607; neighbours 1 V at 1.83 Å, 1 Li at 1.93 Å, 1 W at 1.96 Å
O ×1 at 0.6215 0.5039 0.2527; neighbours 1 Te at 1.87 Å, 1 Li at 1.93 Å, 1 W at 2.09 Å
O ×1 at 0.3838 0.5099 0.7422; neighbours 1 W at 1.88 Å, 1 Te at 1.92 Å
O ×1 at 0.7932 0.3070 0.9611; neighbours 1 W at 1.79 Å, 1 V at 2.02 Å, 1 Li at 2.35 Å
O ×1 at 0.1853 0.3162 0.4395; neighbours 1 Te at 1.91 Å, 1 Li at 1.95 Å, 1 W at 1.99 Å
O ×1 at 0.2846 0.2031 0.0577; neighbours 1 V at 1.66 Å, 1 W at 2.16 Å, 1 Li at 2.28 Å
O ×1 at 0.1083 0.0052 0.7570; neighbours 1 W at 1.72 Å, 1 V at 2.14 Å
O ×1 at 0.2990 0.8152 0.4407; neighbours 1 Te at 1.89 Å, 1 W at 1.92 Å
Volume 192.5 Å³ per formula unit, formation energy -33.34 eV per formula unit

* * *

Crystal structures (±0.05 eV/atom)

### MoW2Te2Se2S2
Space group P3m1 (No. 156), 9 atoms in the conventional cell
Cell: a = 3.307 Å, c = 29.428 Å
Te ×1 at 0.3333 0.6667 0.4082; neighbours 3 W at 2.69 Å, 6 Te at 3.31 Å
Te ×1 at 0.3333 0.6667 0.2797; neighbours 3 W at 2.69 Å, 6 Te at 3.31 Å
Mo ×1 at 0.3333 0.6667 0.1207; neighbours 6 S at 2.44 Å
W ×1 at 0.3333 0.6667 0.5763; neighbours 6 Se at 2.53 Å
W ×1 at 0.6667 0.3333 0.3440; neighbours 6 Te at 2.69 Å, 6 W at 3.31 Å
Se ×1 at 0.6667 0.3333 0.5197; neighbours 3 W at 2.53 Å
Se ×1 at 0.6667 0.3333 0.6327; neighbours 3 W at 2.53 Å
S ×1 at 0.6667 0.3333 0.0693; neighbours 3 Mo at 2.44 Å
S ×1 at 0.6667 0.3333 0.1722; neighbours 3 Mo at 2.44 Å
Volume 278.8 Å³ per formula unit, formation energy -0.494 eV/atom

### La5Ir2
Space group C2/c (No. 15), 28 atoms in the conventional cell
Cell: a = 16.890 Å, b = 6.759 Å, c = 7.422 Å, β = 96.23 °
La ×8 at 0.0920 0.8917 0.4163; neighbours 4 Ir at 2.85–4.22 Å, 12 La at 3.66–4.30 Å
La ×8 at 0.2168 0.4281 0.3181; neighbours 3 Ir at 2.92–3.29 Å, 11 La at 3.64–4.30 Å
La ×4 at 0.0000 0.4261 0.2500; neighbours 4 Ir at 3.04 Å, 10 La at 3.64–4.07 Å
Ir ×8 at 0.1111 0.7061 0.0788; neighbours 9 La at 2.85–4.22 Å
Volume 210.6 Å³ per formula unit, formation energy -0.434 eV/atom

### VPd3
Space group I4/mmm (No. 139), 8 atoms in the conventional cell
Cell: a = 3.824 Å, c = 7.719 Å
V ×2 at 0.5000 0.5000 0.5000; neighbours 12 Pd at 2.70 Å, 4 V at 3.82 Å
Pd ×4 at 0.0000 0.5000 0.2500; neighbours 8 Pd at 2.70 Å, 4 V at 2.72 Å
Pd ×2 at 0.0000 0.0000 0.5000; neighbours 4 V at 2.70 Å, 8 Pd at 2.72 Å
Volume 56.4 Å³ per formula unit, formation energy -0.321 eV/atom

### LiSrSnSbO6
Space group F-43m (No. 216), 40 atoms in the conventional cell
Cell: a = 7.903 Å
Sr ×4 at 0.5000 0.5000 0.5000; neighbours 12 O at 2.79 Å
Li ×4 at 0.0000 0.0000 0.0000
Sn ×4 at 0.7500 0.2500 0.2500; neighbours 6 O at 2.01 Å
Sb ×4 at 0.7500 0.2500 0.7500; neighbours 6 O at 1.94 Å
O ×24 at 0.4959 0.2500 0.2500; neighbours 1 Sb at 1.94 Å, 1 Sn at 2.01 Å, 2 Sr at 2.79 Å
Volume 123.4 Å³ per formula unit, formation energy -2.129 eV/atom

### Sb4N2S7
Space group Pbca (No. 61), 104 atoms in the conventional cell
Cell: a = 9.773 Å, b = 10.827 Å, c = 23.781 Å
Sb ×8 at 0.1599 0.6879 0.7535; neighbours 3 S at 2.43–2.50 Å
Sb ×8 at 0.1033 0.4085 0.6691; neighbours 3 S at 2.42–2.64 Å
Sb ×8 at 0.1480 0.4251 0.8525; neighbours 3 S at 2.40–2.50 Å
Sb ×8 at 0.1302 0.7326 0.5909; neighbours 1 N at 2.05 Å, 2 S at 2.43 Å
S ×8 at 0.3672 0.4508 0.9054; neighbours 1 S at 2.13 Å, 1 Sb at 2.50 Å
S ×8 at 0.8438 0.3987 0.7810; neighbours 2 Sb at 2.43–2.64 Å
S ×8 at 0.0446 0.1935 0.6835; neighbours 2 Sb at 2.42–2.50 Å
S ×8 at 0.0374 0.3829 0.9408; neighbours 2 Sb at 2.40–2.43 Å
S ×8 at 0.1639 0.2060 0.8271; neighbours 2 Sb at 2.45 Å
S ×8 at 0.8610 0.2070 0.0408; neighbours 2 N at 1.46–1.52 Å, 1 S at 2.13 Å
S ×8 at 0.6850 0.3783 0.9262; neighbours 2 Sb at 2.43 Å
N ×8 at 0.8579 0.1666 0.5618; neighbours 1 S at 1.46 Å
N ×8 at 0.8624 0.3595 0.4845; neighbours 1 S at 1.52 Å, 1 Sb at 2.05 Å
Volume 314.5 Å³ per formula unit, formation energy 0.163 eV/atom

### K3HoF6
Space group I4/mmm (No. 139), 20 atoms in the conventional cell
Cell: a = 6.946 Å, c = 9.117 Å
K ×4 at 0.5000 0.0000 0.7500; neighbours 4 F at 2.64 Å
K ×2 at 0.0000 0.0000 0.5000; neighbours 2 F at 2.38 Å
Ho ×2 at 0.5000 0.5000 0.5000; neighbours 6 F at 2.15–2.17 Å
F ×8 at 0.8093 0.5000 0.5000; neighbours 1 Ho at 2.15 Å, 2 K at 2.64 Å
F ×4 at 0.0000 0.0000 0.2385; neighbours 1 Ho at 2.17 Å, 1 K at 2.38 Å
Volume 219.9 Å³ per formula unit, formation energy -3.431 eV/atom

### Fe4TeSe3
Space group Amm2 (No. 38), 16 atoms in the conventional cell
Cell: a = 3.767 Å, b = 7.535 Å, c = 11.628 Å
Fe ×2 at 0.0000 0.0000 0.2479; neighbours 2 Se at 2.41 Å, 2 Te at 2.58 Å, 4 Fe at 2.65 Å
Fe ×2 at 0.0000 0.5000 0.2465; neighbours 4 Se at 2.40 Å
Fe ×4 at 0.5000 0.2517 0.7471; neighbours 3 Se at 2.41 Å, 1 Te at 2.58 Å, 2 Fe at 2.65 Å
Te ×2 at 0.5000 0.0000 0.4000; neighbours 4 Fe at 2.58 Å
Se ×2 at 0.5000 0.5000 0.3748; neighbours 4 Fe at 2.40 Å
Se ×4 at 0.0000 0.2490 0.1183; neighbours 4 Fe at 2.41 Å
Volume 165.0 Å³ per formula unit, formation energy -0.230 eV/atom

### Sm6Fe13Sn
Space group I4/mcm (No. 140), 80 atoms in the conventional cell
Cell: a = 8.001 Å, c = 22.964 Å
Sm ×8 at 0.5000 0.5000 0.1069; neighbours 12 Fe at 3.01–3.23 Å, 1 Sn at 3.29 Å, 5 Sm at 3.52–4.91 Å
Sm ×16 at 0.6629 0.1629 0.3122; neighbours 4 Fe at 2.93–3.28 Å, 2 Sn at 3.32 Å, 10 Sm at 3.47–4.24 Å
Fe ×4 at 0.5000 0.0000 0.5000; neighbours 12 Fe at 2.40–2.56 Å
Fe ×16 at 0.2080 0.0667 0.5000; neighbours 11 Fe at 2.40–3.49 Å, 2 Sm at 3.01 Å
Fe ×16 at 0.6781 0.1781 0.4397; neighbours 9 Fe at 2.45–2.77 Å, 3 Sm at 2.93–3.13 Å
Fe ×16 at 0.8853 0.3853 0.4039; neighbours 7 Fe at 2.48–2.65 Å, 5 Sm at 3.08–3.28 Å
Sn ×4 at 0.0000 0.0000 0.2500; neighbours 10 Sm at 3.29–3.32 Å
Volume 367.5 Å³ per formula unit, formation energy -0.117 eV/atom